# Crystal structures (calculated, ±3 kJ/mol per atom)

RhIrN5Br6Cl
Space group P-1 (No. 2), 56 atoms in the conventional cell
Cell: a = 9.152 Å, b = 9.773 Å, c = 15.809 Å, α = 90.64 °, β = 105.97 °, γ = 92.56 °
Ir ×2 at 0.8366 0.1842 0.8519; neighbours 6 Br at 2.42–2.51 Å
Ir ×2 at 0.8192 0.3158 0.3494; neighbours 6 Br at 2.42–2.55 Å
Rh ×2 at 0.2947 0.3302 0.8880; neighbours 3 N at 1.82–2.15 Å, 1 Cl at 2.33 Å, 2 Br at 2.54–3.14 Å
Rh ×2 at 0.3365 0.2016 0.3476; neighbours 4 N at 1.67–2.61 Å, 3 Br at 2.55–3.22 Å, 1 Cl at 2.95 Å
Br ×2 at 0.0757 0.1656 0.8089; neighbours 1 Ir at 2.48 Å, 1 Rh at 2.54 Å
Br ×2 at 0.9134 0.4161 0.9138; neighbours 1 Ir at 2.45 Å
Br ×2 at 0.2336 0.0624 0.1917; neighbours 1 Ir at 2.51 Å, 1 Rh at 2.71 Å
Br ×2 at 0.7088 0.2704 0.7089; neighbours 1 Ir at 2.42 Å
Br ×2 at 0.9581 0.1192 0.0021; neighbours 1 Ir at 2.43 Å, 1 Br at 2.49 Å
Br ×2 at 0.6104 0.2008 0.9105; neighbours 1 N at 1.88 Å, 1 Ir at 2.50 Å, 1 Rh at 3.14 Å
Br ×2 at 0.8908 0.2700 0.5069; neighbours 1 Ir at 2.45 Å
Br ×2 at 0.6976 0.5232 0.3713; neighbours 1 Ir at 2.42 Å
Br ×2 at 0.4082 0.8424 0.6807; neighbours 1 Ir at 2.47 Å, 1 Rh at 2.55 Å
Br ×2 at 0.9800 0.1309 0.3238; neighbours 1 N at 1.93 Å, 1 Ir at 2.48 Å, 1 Rh at 3.22 Å
Br ×2 at 0.9252 0.5706 0.6262; neighbours 1 N at 1.97 Å, 1 Ir at 2.47 Å
Br ×2 at 0.7403 0.3546 0.1842; neighbours 1 N at 1.93 Å, 1 Ir at 2.55 Å
N ×2 at 0.2594 0.1572 0.5784; neighbours 1 N at 1.10 Å
N ×2 at 0.4624 0.4690 0.9727; neighbours 1 N at 1.10 Å, 1 Rh at 2.15 Å
N ×2 at 0.5879 0.7794 0.1625; neighbours 1 Rh at 1.87 Å, 1 Br at 1.88 Å
N ×2 at 0.1826 0.4600 0.8226; neighbours 1 Rh at 1.82 Å, 1 Br at 1.93 Å
N ×2 at 0.7927 0.8969 0.3759; neighbours 1 N at 1.10 Å
N ×2 at 0.1236 0.2725 0.3090; neighbours 2 Br at 1.93–1.97 Å, 1 Rh at 2.03 Å
N ×2 at 0.3234 0.0718 0.4132; neighbours 1 Rh at 1.67 Å
N ×2 at 0.6394 0.6165 0.7682; neighbours 1 N at 1.10 Å, 1 Rh at 2.61 Å
N ×2 at 0.3977 0.4521 0.1864; neighbours 1 N at 1.10 Å
N ×2 at 0.3910 0.3553 0.4280; neighbours 1 Cl at 1.63 Å, 1 Rh at 1.91 Å
Cl ×2 at 0.3253 0.2217 0.0221; neighbours 1 Rh at 2.33 Å
Cl ×2 at 0.5391 0.3293 0.5106; neighbours 1 N at 1.63 Å, 1 Rh at 2.95 Å
Volume 339.4 Å³ per formula unit, formation energy 655 kJ/mol

---

AgFe4Xe2AsF6
Space group P1 (No. 1), 28 atoms in the conventional cell
Cell: a = 5.680 Å, b = 7.489 Å, c = 14.858 Å, α = 77.34 °, β = 89.90 °, γ = 89.99 °
Fe ×1 at 0.8138 0.0199 0.1804; neighbours 4 F at 1.90–2.25 Å, 1 As at 2.94 Å
Fe ×1 at 0.2081 0.7507 0.1231; neighbours 4 F at 1.96–2.21 Å, 2 As at 2.59–3.13 Å
Fe ×1 at 0.2056 0.1542 0.8415; neighbours 4 F at 1.93–2.12 Å, 1 As at 2.77 Å
Fe ×1 at 0.7080 0.6409 0.1234; neighbours 4 F at 1.96–2.21 Å, 2 As at 2.59–3.14 Å
Fe ×1 at 0.7303 0.9733 0.8507; neighbours 4 F at 1.94–2.20 Å, 1 As at 2.58 Å
Fe ×1 at 0.3137 0.3222 0.1804; neighbours 4 F at 1.90–2.25 Å, 1 As at 2.94 Å
Fe ×1 at 0.2302 0.6563 0.8506; neighbours 4 F at 1.94–2.21 Å, 1 As at 2.58 Å
Fe ×1 at 0.7057 0.4830 0.8417; neighbours 4 F at 1.93–2.12 Å, 1 As at 2.76 Å
Ag ×1 at 0.6978 0.2340 0.0131; neighbours 2 As at 2.52 Å, 2 Ag at 2.84 Å
Ag ×1 at 0.1978 0.2542 0.0130; neighbours 2 As at 2.52 Å, 2 Ag at 2.84 Å
As ×1 at 0.9691 0.9734 0.9979; neighbours 2 Ag at 2.52 Å, 5 Fe at 2.58–3.14 Å
As ×1 at 0.4689 0.5280 0.9980; neighbours 2 Ag at 2.52 Å, 5 Fe at 2.58–3.13 Å
Xe ×1 at 0.4581 0.8014 0.3933
Xe ×1 at 0.9586 0.6938 0.6017
Xe ×1 at 0.4580 0.1631 0.5987
Xe ×1 at 0.9583 0.3552 0.3944
F ×1 at 0.6190 0.1925 0.2208; neighbours 2 Fe at 1.90–2.01 Å
F ×1 at 0.5125 0.8687 0.1333; neighbours 3 Fe at 1.96–2.25 Å
F ×1 at 0.0408 0.4125 0.8285; neighbours 3 Fe at 2.00–2.21 Å
F ×1 at 0.0125 0.5143 0.1333; neighbours 3 Fe at 1.96–2.25 Å
F ×1 at 0.8939 0.7276 0.8405; neighbours 3 Fe at 1.98–2.12 Å
F ×1 at 0.1188 0.1146 0.2209; neighbours 2 Fe at 1.90–2.01 Å
F ×1 at 0.3940 0.9110 0.8399; neighbours 3 Fe at 1.98–2.12 Å
F ×1 at 0.5408 0.2361 0.8285; neighbours 3 Fe at 2.00–2.20 Å
F ×1 at 0.9311 0.7680 0.2141; neighbours 3 Fe at 1.96–2.21 Å
F ×1 at 0.9618 0.0957 0.7621; neighbours 2 Fe at 1.93 Å
F ×1 at 0.4309 0.5447 0.2142; neighbours 3 Fe at 1.96–2.21 Å
F ×1 at 0.4619 0.6104 0.7622; neighbours 2 Fe at 1.93 Å
Volume 308.3 Å³ per formula unit, formation energy -1805 kJ/mol